Relaxed crystal structure (calculated, machine-learned potential, ±0.05 eV/atom)

### Ba3Cu17AgP6
Space group C2/m (No. 12), 54 atoms in the conventional cell
Cell: a = 17.489 Å, b = 5.814 Å, c = 10.382 Å, β = 124.15 °
Ba ×2 at 0.5000 0.0000 0.0000; neighbours 8 P at 3.40–3.43 Å, 10 Cu at 3.40–4.28 Å, 4 Ba at 4.12 Å
Ba ×4 at 0.1635 0.0000 0.9901; neighbours 8 P at 3.35–3.47 Å, 8 Cu at 3.46–3.50 Å, 4 Ba at 4.12 Å, 1 Ag at 4.21 Å
Cu ×8 at 0.3091 0.7478 0.6796; neighbours 2 P at 2.29 Å, 9 Cu at 2.50–3.09 Å, 2 Ba at 3.45–3.50 Å
Cu ×8 at 0.9688 0.7358 0.6737; neighbours 2 P at 2.30 Å, 8 Cu at 2.50–3.13 Å, 1 Ag at 2.65 Å, 2 Ba at 3.40–3.49 Å
Cu ×8 at 0.1479 0.2659 0.6743; neighbours 2 P at 2.30 Å, 8 Cu at 2.51–3.13 Å, 1 Ag at 2.66 Å, 2 Ba at 3.46–3.49 Å
Cu ×4 at 0.8311 0.0000 0.4997; neighbours 2 P at 2.54 Å, 11 Cu at 2.55–2.91 Å, 1 Ag at 2.95 Å
Cu ×2 at 0.0000 0.5000 0.5000; neighbours 2 P at 2.49 Å, 10 Cu at 2.56–3.04 Å, 2 Ag at 2.91 Å
Cu ×4 at 0.8271 0.5000 0.5019; neighbours 12 Cu at 2.50–3.04 Å, 1 Ba at 4.28 Å
Ag ×2 at 0.0000 0.0000 0.5000; neighbours 12 Cu at 2.65–2.95 Å, 2 Ba at 4.21 Å
P ×4 at 0.9323 0.0000 0.7954; neighbours 5 Cu at 2.29–2.54 Å, 4 Ba at 3.36–3.46 Å
P ×4 at 0.0966 0.5000 0.7898; neighbours 5 Cu at 2.30–2.49 Å, 4 Ba at 3.38–3.47 Å
P ×4 at 0.2650 0.0000 0.7962; neighbours 5 Cu at 2.29–2.54 Å, 4 Ba at 3.35–3.44 Å
Volume 436.8 Å³ per formula unit, formation energy -0.374 eV/atom

---

Relaxed crystal structure (±0.03 eV/atom)

### LaFeO3
Space group Pm-3m (No. 221), 5 atoms in the conventional cell
Cell: a = 3.898 Å
La ×1; neighbours 12 O at 2.76 Å
Fe ×1; neighbours 6 O at 1.95 Å
O ×3; neighbours 2 Fe at 1.95 Å, 4 La at 2.76 Å
Volume 59.2 Å³ per formula unit, formation energy -2.771 eV/atom